Crystal structures (computed, from a machine-learned potential, ±0.03 eV per atom)

Li9Co5Mn2O16
Space group Pm (No. 6), 32 atoms in the conventional cell
Cell: a = 5.704 Å, b = 2.803 Å, c = 16.087 Å, β = 90.87 °
Li ×1 at 0.5000 0.5000 0.9989; neighbours 6 O at 2.00–2.12 Å
Li ×1 at 0.7417 0.0000 0.1446; neighbours 6 O at 1.88–2.45 Å
Li ×1 at 0.9973 0.5000 0.2591; neighbours 6 O at 1.98–2.30 Å
Li ×1 at 0.2533 0.0000 0.8684; neighbours 6 O at 2.00–2.12 Å
Li ×1 at 0.9982 0.5000 0.7440; neighbours 6 O at 2.00–2.16 Å
Li ×1 at 0.7482 0.0000 0.6200; neighbours 6 O at 2.00–2.16 Å
Li ×1 at 0.5009 0.5000 0.4978; neighbours 6 O at 1.93–2.13 Å
Li ×1 at 0.2648 0.0000 0.3736; neighbours 6 O at 2.04–2.17 Å
Li ×1 at 0.5037 0.5000 0.2572; neighbours 6 O at 1.94–2.17 Å
Mn ×1 at 0.9971 0.5000 0.9970; neighbours 6 O at 1.92 Å, 2 Mn at 2.80 Å
Mn ×1 at 0.2548 0.0000 0.1309; neighbours 6 O at 1.74–2.11 Å, 2 Mn at 2.80 Å
Co ×1 at 0.7484 0.0000 0.3745; neighbours 6 O at 1.82–1.96 Å
Co ×1 at 0.0009 0.5000 0.5005; neighbours 6 O at 1.89–1.93 Å
Co ×1 at 0.2501 0.0000 0.6244; neighbours 6 O at 1.89–1.93 Å
Co ×1 at 0.5003 0.5000 0.7480; neighbours 6 O at 1.90–1.93 Å
Co ×1 at 0.7481 0.0000 0.8718; neighbours 6 O at 1.90–1.94 Å
O ×1 at 0.7646 0.0000 0.9923; neighbours 2 Mn at 1.93 Å, 1 Co at 1.94 Å, 3 Li at 2.06–2.45 Å
O ×1 at 0.0154 0.5000 0.1164; neighbours 3 Mn at 1.92–1.97 Å, 3 Li at 2.15–2.30 Å
O ×1 at 0.2448 0.0000 0.2387; neighbours 1 Mn at 1.74 Å, 5 Li at 2.02–2.17 Å
O ×1 at 0.5223 0.5000 0.8677; neighbours 3 Co at 1.90–1.93 Å, 3 Li at 2.08–2.12 Å
O ×1 at 0.2722 0.0000 0.7442; neighbours 3 Co at 1.91–1.93 Å, 3 Li at 2.00–2.10 Å
O ×1 at 0.0218 0.5000 0.6202; neighbours 3 Co at 1.91 Å, 3 Li at 2.00–2.10 Å
O ×1 at 0.7734 0.0000 0.4962; neighbours 3 Co at 1.91–1.96 Å, 3 Li at 2.00–2.09 Å
O ×1 at 0.5244 0.5000 0.3779; neighbours 2 Co at 1.90 Å, 4 Li at 1.93–2.04 Å
O ×1 at 0.2284 0.0000 0.0000; neighbours 3 Mn at 1.92–2.11 Å, 3 Li at 2.09–2.12 Å
O ×1 at 0.4746 0.5000 0.1226; neighbours 2 Mn at 1.89 Å, 4 Li at 2.00–2.17 Å
O ×1 at 0.7519 0.0000 0.2614; neighbours 1 Co at 1.82 Å, 5 Li at 1.88–1.99 Å
O ×1 at 0.9799 0.5000 0.8778; neighbours 1 Mn at 1.92 Å, 2 Co at 1.93 Å, 3 Li at 2.10–2.16 Å
O ×1 at 0.7293 0.0000 0.7541; neighbours 3 Co at 1.90–1.92 Å, 3 Li at 2.09–2.16 Å
O ×1 at 0.4792 0.5000 0.6301; neighbours 3 Co at 1.90–1.92 Å, 3 Li at 2.09–2.13 Å
O ×1 at 0.2291 0.0000 0.5068; neighbours 3 Co at 1.89–1.91 Å, 3 Li at 2.10–2.16 Å
O ×1 at 0.9811 0.5000 0.3830; neighbours 3 Co at 1.89–1.93 Å, 3 Li at 2.00–2.15 Å
Volume 257.1 Å³ per formula unit, formation energy -59.87 eV per formula unit

Co2Al2O7
Space group Cc (No. 9), 44 atoms in the conventional cell
Cell: a = 9.179 Å, b = 9.176 Å, c = 6.485 Å, β = 134.82 °
Al ×4 at 0.8417 0.4785 0.1993; neighbours 6 O at 1.93–2.15 Å
Al ×4 at 0.1448 0.7214 0.2458; neighbours 6 O at 1.90–2.08 Å
Co ×4 at 0.8793 0.9934 0.2546; neighbours 6 O at 1.76–1.90 Å
Co ×4 at 0.6246 0.7534 0.2498; neighbours 6 O at 1.76–1.89 Å
O ×4 at 0.8735 0.3740 0.4980; neighbours 4 Al at 1.98–2.05 Å
O ×4 at 0.6484 0.8927 0.4875; neighbours 2 Co at 1.85–1.89 Å, 2 Al at 2.00–2.15 Å
O ×4 at 0.8629 0.0839 0.4858; neighbours 2 Co at 1.79–1.81 Å, 1 Al at 1.90 Å
O ×4 at 0.0851 0.8599 0.9393; neighbours 2 Co at 1.83–1.90 Å, 2 Al at 1.99–2.08 Å
O ×4 at 0.6864 0.8471 0.0836; neighbours 2 Co at 1.76–1.84 Å, 1 Al at 2.04 Å
O ×4 at 0.8747 0.6622 0.5140; neighbours 2 Co at 1.80–1.83 Å, 1 Al at 1.93 Å
O ×4 at 0.6045 0.3976 0.5412; neighbours 2 Co at 1.76–1.85 Å, 1 Al at 1.98 Å
Volume 96.9 Å³ per formula unit, formation energy -20.14 eV per formula unit